## Relaxed crystal structures (computed, machine-learned potential, ±4 kJ/mol per atom)

KCaSmSeO6
Space group F-43m (No. 216), 40 atoms in the conventional cell
Cell: a = 8.025 Å
K ×4 at 0.0000 0.0000 0.0000; neighbours 12 O at 2.85 Å
Ca ×4 at 0.5000 0.5000 0.5000; neighbours 12 O at 2.85 Å
Sm ×4 at 0.7500 0.2500 0.2500; neighbours 6 O at 2.23 Å
Se ×4 at 0.2500 0.2500 0.2500; neighbours 6 O at 1.78 Å
O ×24 at 0.7500 0.2500 0.9721; neighbours 1 Se at 1.78 Å, 1 Sm at 2.23 Å, 2 Ca at 2.85 Å, 2 K at 2.85 Å
Volume 129.2 Å³ per formula unit, formation energy -2158 kJ/mol
Same arrangement of atoms: BaSrEuNbO6, BaSrPrTiO6, KInZrWO6, SrTbPrMnO6

---

K2Ca3Si3O10
Space group P-1 (No. 2), 36 atoms in the conventional cell
Cell: a = 5.644 Å, b = 7.378 Å, c = 11.885 Å, α = 85.58 °, β = 80.40 °, γ = 88.26 °
K ×2 at 0.7219 0.9595 0.6235; neighbours 10 O at 2.62–3.45 Å
K ×2 at 0.1679 0.9383 0.8490; neighbours 8 O at 2.64–2.95 Å
Ca ×2 at 0.2082 0.2447 0.6246; neighbours 6 O at 2.27–2.52 Å
Ca ×2 at 0.1685 0.4691 0.8606; neighbours 6 O at 2.32–2.45 Å
Ca ×2 at 0.7283 0.4949 0.6592; neighbours 6 O at 2.30–2.59 Å
Si ×2 at 0.2479 0.7287 0.5792; neighbours 4 O at 1.63 Å
Si ×2 at 0.6581 0.1836 0.8492; neighbours 4 O at 1.60–1.65 Å
Si ×2 at 0.3639 0.2547 0.0899; neighbours 4 O at 1.59–1.66 Å
O ×2 at 0.2122 0.9326 0.6244; neighbours 1 Si at 1.63 Å, 1 Ca at 2.30 Å, 4 K at 2.64–2.96 Å
O ×2 at 0.4645 0.3119 0.4593; neighbours 1 Si at 1.64 Å, 2 Ca at 2.27–2.30 Å, 1 K at 2.62 Å
O ×2 at 0.1290 0.5694 0.6745; neighbours 1 Si at 1.64 Å, 3 Ca at 2.32–2.52 Å
O ×2 at 0.8886 0.2834 0.5315; neighbours 1 Si at 1.64 Å, 2 Ca at 2.27–2.32 Å, 2 K at 2.68–3.22 Å
O ×2 at 0.9162 0.2611 0.7948; neighbours 1 Si at 1.60 Å, 3 Ca at 2.38–2.59 Å, 2 K at 2.82–3.45 Å
O ×2 at 0.4604 0.2493 0.7701; neighbours 1 Si at 1.62 Å, 3 Ca at 2.42–2.54 Å, 2 K at 2.87–3.05 Å
O ×2 at 0.5814 0.2437 0.9796; neighbours 2 Si at 1.63–1.65 Å, 1 K at 2.90 Å
O ×2 at 0.3217 0.0401 0.1414; neighbours 2 Si at 1.65–1.66 Å, 3 K at 2.75–2.91 Å
O ×2 at 0.5308 0.6421 0.8170; neighbours 1 Si at 1.59 Å, 2 Ca at 2.34–2.40 Å, 2 K at 2.95–3.23 Å
O ×2 at 0.1225 0.3321 0.0492; neighbours 1 Si at 1.60 Å, 2 Ca at 2.35–2.36 Å, 1 K at 2.70 Å
Volume 243.3 Å³ per formula unit, formation energy -5540 kJ/mol

---

K2CaSi4O15
Space group P2_1 (No. 4), 88 atoms in the conventional cell
Cell: a = 6.389 Å, b = 7.069 Å, c = 28.114 Å, β = 90.66 °
K ×2 at 0.3677 0.3443 0.0736; neighbours 10 O at 2.64–3.51 Å
K ×2 at 0.8673 0.1559 0.5737; neighbours 10 O at 2.64–3.51 Å
K ×2 at 0.1120 0.1946 0.2198; neighbours 10 O at 2.52–3.50 Å
K ×2 at 0.6107 0.3058 0.7198; neighbours 10 O at 2.52–3.50 Å
Ca ×2 at 0.0648 0.8221 0.0123; neighbours 7 O at 2.31–2.75 Å
Ca ×2 at 0.5645 0.6781 0.5123; neighbours 7 O at 2.31–2.75 Å
Si ×2 at 0.8728 0.5394 0.1010; neighbours 4 O at 1.59–1.63 Å
Si ×2 at 0.3722 0.9608 0.6009; neighbours 4 O at 1.59–1.63 Å
Si ×2 at 0.8568 0.1128 0.0987; neighbours 4 O at 1.59–1.64 Å
Si ×2 at 0.3562 0.3874 0.5987; neighbours 4 O at 1.59–1.64 Å
Si ×2 at 0.5315 0.8255 0.0740; neighbours 5 O at 1.64–1.75 Å
Si ×2 at 0.0309 0.6746 0.5740; neighbours 5 O at 1.64–1.75 Å
Si ×2 at 0.1591 0.8271 0.1462; neighbours 4 O at 1.55–1.66 Å
Si ×2 at 0.6583 0.6731 0.6463; neighbours 4 O at 1.55–1.66 Å
O ×2 at 0.9725 0.1073 0.0492; neighbours 1 Si at 1.59 Å, 2 Ca at 2.31–2.35 Å, 1 K at 3.10 Å
O ×2 at 0.4722 0.3929 0.5492; neighbours 1 Si at 1.59 Å, 2 Ca at 2.31–2.35 Å, 1 K at 3.10 Å
O ×2 at 0.8200 0.3260 0.1191; neighbours 2 Si at 1.63 Å, 2 K at 3.15–3.50 Å
O ×2 at 0.3193 0.1742 0.6191; neighbours 2 Si at 1.63 Å, 2 K at 3.15–3.50 Å
O ×2 at 0.9818 0.5391 0.0505; neighbours 1 Si at 1.59 Å, 2 Ca at 2.33–2.36 Å, 1 K at 2.89 Å
O ×2 at 0.4814 0.9610 0.5505; neighbours 1 Si at 1.59 Å, 2 Ca at 2.33–2.35 Å, 1 K at 2.89 Å
O ×2 at 0.2726 0.8507 0.1950; neighbours 1 Si at 1.55 Å, 2 K at 2.52–2.73 Å
O ×2 at 0.7715 0.6495 0.6951; neighbours 1 Si at 1.55 Å, 2 K at 2.52–2.73 Å
O ×2 at 0.9951 0.0057 0.1391; neighbours 2 Si at 1.62–1.65 Å, 1 K at 2.73 Å
O ×2 at 0.4943 0.4946 0.6391; neighbours 2 Si at 1.62–1.65 Å, 1 K at 2.73 Å
O ×2 at 0.4497 0.7508 0.0181; neighbours 1 O at 1.54 Å, 1 Si at 1.73 Å, 1 Ca at 2.51 Å, 2 K at 2.92–3.31 Å
O ×2 at 0.9489 0.7487 0.5181; neighbours 1 O at 1.54 Å, 1 Si at 1.73 Å, 1 Ca at 2.51 Å, 2 K at 2.92–3.32 Å
O ×2 at 0.6199 0.0249 0.0976; neighbours 2 Si at 1.64–1.65 Å, 1 K at 2.85 Å
O ×2 at 0.1193 0.4752 0.5975; neighbours 2 Si at 1.64–1.65 Å, 1 K at 2.85 Å
O ×2 at 0.2919 0.8274 0.0959; neighbours 2 Si at 1.66 Å, 1 Ca at 2.75 Å, 1 K at 3.51 Å
O ×2 at 0.7914 0.6729 0.5960; neighbours 2 Si at 1.66 Å, 1 Ca at 2.75 Å, 1 K at 3.51 Å
O ×2 at 0.0204 0.6310 0.1423; neighbours 2 Si at 1.62–1.65 Å
O ×2 at 0.5195 0.8692 0.6423; neighbours 2 Si at 1.62–1.65 Å
O ×2 at 0.6456 0.6450 0.0998; neighbours 2 Si at 1.63 Å, 1 K at 2.86 Å
O ×2 at 0.1450 0.8553 0.5998; neighbours 2 Si at 1.63 Å, 1 K at 2.86 Å
O ×2 at 0.6617 0.8543 0.0200; neighbours 1 O at 1.54 Å, 1 Si at 1.75 Å, 1 Ca at 2.60 Å, 1 K at 2.64 Å
O ×2 at 0.1613 0.6460 0.5199; neighbours 1 O at 1.54 Å, 1 Si at 1.75 Å, 1 Ca at 2.60 Å, 1 K at 2.64 Å
O ×2 at 0.7038 0.8897 0.2068; neighbours 1 O at 1.20 Å, 2 K at 2.96–3.40 Å
O ×2 at 0.2023 0.6095 0.7068; neighbours 1 O at 1.20 Å, 2 K at 2.96–3.40 Å
O ×2 at 0.6586 0.0549 0.2046; neighbours 1 O at 1.20 Å, 2 K at 3.09–3.26 Å
O ×2 at 0.1571 0.4443 0.7045; neighbours 1 O at 1.20 Å, 2 K at 3.08–3.27 Å
O ×2 at 0.4545 0.4302 0.1870; neighbours 1 O at 1.20 Å, 2 K at 2.91–3.28 Å
O ×2 at 0.9513 0.0701 0.6863; neighbours 1 O at 1.20 Å, 2 K at 2.91–3.26 Å
O ×2 at 0.5990 0.4796 0.2118; neighbours 1 O at 1.20 Å, 1 K at 3.30 Å
O ×2 at 0.0951 0.0198 0.7113; neighbours 1 O at 1.20 Å, 1 K at 3.29 Å
Volume 317.4 Å³ per formula unit, formation energy -4896 kJ/mol

---

K2Ca4Si8O21
Space group P-1 (No. 2), 35 atoms in the conventional cell
Cell: a = 6.778 Å, b = 7.066 Å, c = 11.187 Å, α = 96.67 °, β = 105.36 °, γ = 109.29 °
K ×2 at 0.7416 0.7123 0.4320; neighbours 9 O at 2.60–3.35 Å
Ca ×2 at 0.6600 0.7819 0.8155; neighbours 6 O at 2.24–2.58 Å
Ca ×2 at 0.3687 0.7321 0.0399; neighbours 7 O at 2.32–2.87 Å
Si ×2 at 0.0989 0.2411 0.8875; neighbours 4 O at 1.59–1.67 Å
Si ×2 at 0.1747 0.9031 0.7451; neighbours 4 O at 1.59–1.64 Å
Si ×2 at 0.6655 0.2014 0.4719; neighbours 4 O at 1.57–1.64 Å
Si ×2 at 0.8705 0.4711 0.7429; neighbours 4 O at 1.58–1.65 Å
O ×1 at 0.5000 0.0000 0.5000; neighbours 2 Si at 1.62 Å, 2 K at 3.15 Å
O ×2 at 0.8507 0.3453 0.6063; neighbours 2 Si at 1.63 Å, 1 K at 3.05 Å
O ×2 at 0.3876 0.9106 0.8513; neighbours 1 Si at 1.59 Å, 3 Ca at 2.41–2.59 Å
O ×2 at 0.8754 0.1232 0.9133; neighbours 1 Si at 1.59 Å, 2 Ca at 2.32–2.35 Å
O ×2 at 0.6729 0.6896 0.0015; neighbours 1 Si at 1.59 Å, 3 Ca at 2.24–2.87 Å
O ×2 at 0.1189 0.1092 0.7623; neighbours 2 Si at 1.62–1.65 Å, 1 K at 2.85 Å
O ×2 at 0.0857 0.4583 0.8473; neighbours 2 Si at 1.65–1.67 Å, 1 Ca at 2.54 Å
O ×2 at 0.9486 0.7173 0.7405; neighbours 2 Si at 1.64 Å, 1 Ca at 2.47 Å, 1 K at 3.35 Å
O ×2 at 0.4649 0.6828 0.6064; neighbours 1 Si at 1.57 Å, 1 Ca at 2.25 Å, 2 K at 2.60–3.02 Å
O ×2 at 0.3467 0.5884 0.2195; neighbours 1 Si at 1.58 Å, 2 Ca at 2.37–2.58 Å, 1 K at 2.86 Å
O ×2 at 0.1862 0.8794 0.6004; neighbours 2 Si at 1.63 Å, 2 K at 2.85 Å
Volume 475.3 Å³ per formula unit, formation energy -10964 kJ/mol

---

K2Ca4USi4O16
Space group P-1 (No. 2), 27 atoms in the conventional cell
Cell: a = 6.624 Å, b = 6.669 Å, c = 9.656 Å, α = 98.25 °, β = 93.83 °, γ = 112.23 °
K ×2 at 0.6707 0.3189 0.5420; neighbours 6 O at 2.72–3.07 Å
Ca ×2 at 0.2259 0.9672 0.8880; neighbours 8 O at 2.38–2.91 Å
Ca ×2 at 0.7405 0.4855 0.9269; neighbours 6 O at 2.30–2.45 Å
U ×1 at 0.0000 0.0000 0.5000; neighbours 6 O at 1.85–2.21 Å
Si ×2 at 0.6728 0.9179 0.7876; neighbours 4 O at 1.61–1.64 Å
Si ×2 at 0.2440 0.4787 0.7641; neighbours 4 O at 1.61–1.64 Å
O ×2 at 0.6252 0.1061 0.8874; neighbours 1 Si at 1.61 Å, 3 Ca at 2.31–2.51 Å
O ×2 at 0.8372 0.8450 0.8789; neighbours 1 Si at 1.61 Å, 3 Ca at 2.36–2.55 Å
O ×2 at 0.7416 0.9799 0.6358; neighbours 1 Si at 1.63 Å, 1 U at 2.20 Å, 2 K at 2.74–2.94 Å
O ×2 at 0.4376 0.7060 0.7385; neighbours 2 Si at 1.64 Å, 1 K at 2.72 Å, 1 Ca at 2.91 Å
O ×2 at 0.0792 0.5529 0.8541; neighbours 1 Si at 1.61 Å, 3 Ca at 2.30–2.52 Å
O ×2 at 0.1438 0.3496 0.6034; neighbours 1 Si at 1.62 Å, 1 U at 2.21 Å, 2 K at 2.73–3.07 Å
O ×2 at 0.3527 0.3564 0.8599; neighbours 1 Si at 1.62 Å, 3 Ca at 2.39–2.47 Å
O ×2 at 0.8399 0.0718 0.3648; neighbours 1 U at 1.85 Å, 1 Ca at 2.41 Å, 1 K at 2.78 Å
Volume 387.3 Å³ per formula unit, formation energy -8535 kJ/mol

---

KCa2Ta3O10
Space group Amm2 (No. 38), 32 atoms in the conventional cell
Cell: a = 3.895 Å, b = 3.901 Å, c = 29.750 Å
K ×2 at 0.0000 0.0000 0.7627; neighbours 6 O at 2.67–2.95 Å
Ca ×2 at 0.0000 0.0000 0.9254; neighbours 12 O at 2.52–2.92 Å
Ca ×2 at 0.0000 0.5000 0.5764; neighbours 12 O at 2.46–3.04 Å
Ta ×2 at 0.5000 0.0000 0.6421; neighbours 6 O at 1.76–2.32 Å
Ta ×2 at 0.5000 0.5000 0.8584; neighbours 6 O at 1.79–2.24 Å
Ta ×2 at 0.5000 0.5000 0.9995; neighbours 6 O at 1.93–1.95 Å
O ×2 at 0.0000 0.0000 0.6269; neighbours 2 Ta at 2.00 Å, 2 Ca at 2.46 Å
O ×2 at 0.0000 0.5000 0.8719; neighbours 2 Ta at 1.99 Å, 2 Ca at 2.52 Å
O ×2 at 0.5000 0.0000 0.8719; neighbours 2 Ta at 1.99 Å, 2 Ca at 2.52 Å
O ×2 at 0.5000 0.5000 0.6267; neighbours 2 Ta at 2.00 Å, 2 Ca at 2.46 Å
O ×2 at 0.5000 0.0000 0.7014; neighbours 1 Ta at 1.76 Å, 2 K at 2.67 Å
O ×2 at 0.5000 0.5000 0.7984; neighbours 1 Ta at 1.79 Å, 4 K at 2.95 Å
O ×2 at 0.5000 0.0000 0.5642; neighbours 2 Ta at 1.93–2.32 Å, 4 Ca at 2.78 Å
O ×2 at 0.5000 0.5000 0.9338; neighbours 2 Ta at 1.95–2.24 Å, 4 Ca at 2.77 Å
O ×2 at 0.0000 0.5000 0.9982; neighbours 2 Ta at 1.95 Å, 4 Ca at 2.92–3.04 Å
O ×2 at 0.5000 0.0000 0.9982; neighbours 2 Ta at 1.95 Å, 4 Ca at 2.91–3.03 Å
Volume 226.1 Å³ per formula unit, formation energy -4871 kJ/mol